# Crystal structure (calculated, ±5 kJ/mol per atom)

### SmNiSb2
Space group P4/nmm (No. 129), 8 atoms in the conventional cell, origin choice 2
Cell: a = 4.315 Å, c = 9.540 Å
Sm ×2 at 0.7500 0.7500 0.7423; neighbours 4 Ni at 3.16 Å, 9 Sb at 3.20–3.65 Å, 4 Sm at 4.31 Å
Ni ×2 at 0.2500 0.7500 0.5000; neighbours 4 Sb at 2.54 Å, 4 Ni at 3.05 Å, 4 Sm at 3.16 Å
Sb ×2 at 0.2500 0.7500 0.0000; neighbours 4 Sb at 3.05 Å, 4 Sm at 3.27 Å
Sb ×2 at 0.7500 0.7500 0.3596; neighbours 4 Ni at 2.54 Å, 5 Sm at 3.20–3.65 Å
Volume 88.8 Å³ per formula unit, formation energy -334 kJ/mol
Same arrangement of atoms: CePdSb2, UCuBi2, SmPdSb2, CeCoSb2